Relaxed crystal structures (computed, ±1.2 kcal/mol per atom)

### MgPrTl2
Space group Fm-3m (No. 225), 16 atoms in the conventional cell
Cell: a = 7.443 Å
Pr ×4; neighbours 8 Tl at 3.22 Å, 6 Mg at 3.72 Å
Mg ×4; neighbours 8 Tl at 3.22 Å, 6 Pr at 3.72 Å
Tl ×8; neighbours 4 Pr at 3.22 Å, 4 Mg at 3.22 Å
Volume 103.1 Å³ per formula unit, formation energy -36 kcal/mol

### Mg2PrY
Space group P4/mmm (No. 123), 4 atoms in the conventional cell
Cell: a = 3.809 Å, c = 7.722 Å
Pr ×1; neighbours 8 Mg at 3.36 Å, 4 Pr at 3.81 Å, 2 Y at 3.86 Å
Y ×1; neighbours 8 Mg at 3.27 Å, 4 Y at 3.81 Å, 2 Pr at 3.86 Å
Mg ×2; neighbours 4 Y at 3.27 Å, 4 Pr at 3.36 Å
Volume 112.0 Å³ per formula unit, formation energy -11 kcal/mol

### Mg2PrY
Space group Fm-3m (No. 225), 16 atoms in the conventional cell
Cell: a = 7.655 Å
Pr ×4; neighbours 8 Mg at 3.31 Å, 6 Y at 3.83 Å
Y ×4; neighbours 8 Mg at 3.31 Å, 6 Pr at 3.83 Å
Mg ×8; neighbours 4 Y at 3.31 Å, 4 Pr at 3.31 Å
Volume 112.2 Å³ per formula unit, formation energy -11 kcal/mol

### Mg2YbPr
Space group Fm-3m (No. 225), 16 atoms in the conventional cell
Cell: a = 7.773 Å
Yb ×4; neighbours 8 Mg at 3.37 Å, 6 Pr at 3.89 Å
Pr ×4; neighbours 8 Mg at 3.37 Å, 6 Yb at 3.89 Å
Mg ×8; neighbours 4 Yb at 3.37 Å, 4 Pr at 3.37 Å
Volume 117.4 Å³ per formula unit, formation energy -9 kcal/mol

### MgPrZn2
Space group Fm-3m (No. 225), 16 atoms in the conventional cell
Cell: a = 6.936 Å
Pr ×4; neighbours 8 Zn at 3.00 Å, 6 Mg at 3.47 Å, 12 Pr at 4.90 Å
Mg ×4; neighbours 8 Zn at 3.00 Å, 6 Pr at 3.47 Å
Zn ×8; neighbours 4 Pr at 3.00 Å, 4 Mg at 3.00 Å
Volume 83.4 Å³ per formula unit, formation energy -32 kcal/mol

### Mg3Pt
Space group P6_3/mmc (No. 194), 8 atoms in the conventional cell
Cell: a = 4.570 Å, c = 8.277 Å
Mg ×4; neighbours 4 Pt at 2.71–3.00 Å, 7 Mg at 2.86–3.00 Å
Mg ×2; neighbours 3 Pt at 2.64 Å, 6 Mg at 3.00 Å
Pt ×2; neighbours 11 Mg at 2.64–3.00 Å
Volume 74.8 Å³ per formula unit, formation energy -49 kcal/mol